# NaJ3 in Pm-3m (No. 221): J = La, Ce, Nd and Ho (calculated, ±0.05 eV/atom)

| compound | a (Å) | shortest distance from J (Å) | formation energy from the elements (eV/atom) |
| --- | --- | --- | --- |
| NaLa3 | 5.274 | 3.73 | 0.232 |
| NaCe3 | 5.156 | 3.65 | 0.305 |
| NaNd3 | 5.100 | 3.61 | 0.286 |
| NaHo3 | 4.979 | 3.52 | 0.328 |

# Na6AX4, space group P6_3mc: distance from A to its nearest neighbours in Å

A \ X,O,S,Se
Mn,2.01,2.42,2.53
Fe,,2.37,2.49
Co,1.97,2.34,2.45
Zn,1.97,2.36,2.47

# Na3L in Pm-3m (No. 221): L = Ti, Zr and Hf

Na3Ti: a 4.937 Å; volume per formula unit 120.3 Å³; L–Na distance 3.49 Å; formation energy 0.720 eV/atom. Na3Zr: a 4.897 Å; volume per formula unit 117.5 Å³; L–Na distance 3.46 Å; formation energy 0.791 eV/atom. Na3Hf: a 4.879 Å; volume per formula unit 116.2 Å³; L–Na distance 3.45 Å; formation energy 0.890 eV/atom.